Bond lengths by coordination number (calculated, from a machine-learned potential)

Ti–Cl: neighbours 6; average length, median 2.43 Å; average length, middle 80% 2.34–2.55 Å; crystals 37; example LiTiCl3.

---

TiSCl6O polymorphs (±1.4 kcal/mol)

A) P2_1/c, 214.5 Å³ per formula unit, energy above the lowest 0.0 kcal/mol
   Ti: 5 Cl at 2.19–2.46 Å, 1 O at 2.20 Å
   S: 1 O at 1.46 Å, 2 Cl at 2.04 Å
   Cl: 0 to 2 Ti at 2.19–2.46 Å, 0 to 1 S at 2.04 Å
   O: 1 S at 1.46 Å, 1 Ti at 2.20 Å

B) P-1, 214.4 Å³ per formula unit, energy above the lowest 0.1 kcal/mol
   Ti: 5 Cl at 2.17–2.46 Å, 1 O at 2.23 Å
   S: 1 O at 1.46 Å, 2 Cl at 2.03 Å
   Cl: 0 to 2 Ti at 2.17–2.46 Å, 0 to 1 S at 2.03 Å
   O: 1 S at 1.46 Å, 1 Ti at 2.23 Å

C) P2_1/c, 217.3 Å³ per formula unit, energy above the lowest 0.1 kcal/mol
   Ti: 1 O at 2.19 Å, 5 Cl at 2.21–2.47 Å
   S: 1 O at 1.46 Å, 2 Cl at 2.02–2.04 Å
   Cl: 0 to 2 Ti at 2.21–2.47 Å, 0 to 1 S at 2.02–2.04 Å
   O: 1 S at 1.46 Å, 1 Ti at 2.19 Å

---

Average voltages against Na, lowest structures at 0 K (±0.15 V)

| composition without Na | step | Na per unit of it | voltage against Na metal (V) |
| --- | --- | --- | --- |
| TiCl4 | TiCl4 to Na2TiCl4 | 0 to 2 | 2.58 |
| W6CCl18 | W6CCl18 to NaW6CCl18 | 0 to 1 | 4.09 |
| TiNCl | TiNCl to NaTi5N5Cl5 | 0 to 0.2 | 2.34 |
| Cu4P2ClO9 | NaCu4P2ClO9 to Na2Cu4P2ClO9 | 1 to 2 | 2.96 |
| BaCrF6 | BaCrF6 to NaBaCrF6 | 0 to 1 | 5.13 |
| BaTiF6 | BaTiF6 to NaBaTiF6 | 0 to 1 | 2.33 |

---

Na2Ti3Cl8 polymorphs (±8 kJ/mol)

a) R-3m, 306.5 Å³ per formula unit, energy above the lowest 0.0 kJ/mol
   Na: 6 Cl at 2.77–2.84 Å
   Ti: 6 Cl at 2.54–2.56 Å
   Cl: 3 Ti at 2.56 Å
   Cl: 2 Ti at 2.54 Å, 2 Na at 2.77–2.84 Å
b) R3m, 276.8 Å³ per formula unit, energy above the lowest 3.4 kJ/mol
   Na: 6 Cl at 2.73–2.78 Å
   Na: 6 Cl at 2.70–2.79 Å
   Ti: 6 Cl at 2.42–2.64 Å, 2 Ti at 2.87 Å
   Cl: 2 Ti at 2.56 Å, 2 Na at 2.70–2.73 Å
   Cl: 2 Ti at 2.42 Å, 2 Na at 2.78–2.79 Å
   Cl: 3 Ti at 2.42 Å
   Cl: 3 Ti at 2.64 Å

---

Lowest-energy products of mixtures of solids, 0 K

24 TiCl4 + 16 U -> 3 Ti + 3 Ti7Cl16 + 16 UCl3   −66.30 ± 0.8 eV
Pm2O3 + Sb2O3: no products of lower energy found

---

Crystal structure (±0.03 eV/atom)

### TiS5Cl2O6
Space group P-1 (No. 2), 28 atoms in the conventional cell
Cell: a = 5.646 Å, b = 8.961 Å, c = 10.114 Å, α = 95.90 °, β = 93.32 °, γ = 92.92 °
Ti ×2 at 0.7437 0.2386 0.1097; neighbours 6 O at 1.63–2.28 Å
S ×2 at 0.1303 0.2739 0.3637; neighbours 1 O at 1.50 Å, 1 S at 2.06 Å, 1 Cl at 2.14 Å
S ×2 at 0.3798 0.1933 0.8612; neighbours 1 O at 1.50 Å, 2 S at 2.19–2.23 Å
S ×2 at 0.9957 0.2161 0.8338; neighbours 1 O at 1.50 Å, 2 S at 2.19–2.22 Å
S ×2 at 0.4495 0.1751 0.3845; neighbours 1 O at 1.57 Å, 1 S at 2.06 Å
S ×2 at 0.7558 0.6257 0.2530; neighbours 1 O at 1.47 Å, 2 S at 2.22 Å
Cl ×2 at 0.1858 0.0868 0.6203
Cl ×2 at 0.2426 0.5067 0.3960; neighbours 1 S at 2.14 Å
O ×2 at 0.0702 0.2588 0.2168; neighbours 1 S at 1.50 Å, 1 Ti at 2.07 Å
O ×2 at 0.4413 0.2807 0.9948; neighbours 1 S at 1.50 Å, 1 Ti at 2.08 Å
O ×2 at 0.9384 0.3150 0.9557; neighbours 1 S at 1.50 Å, 1 Ti at 2.11 Å
O ×2 at 0.5876 0.2440 0.2725; neighbours 1 S at 1.57 Å, 1 Ti at 1.91 Å
O ×2 at 0.7408 0.4935 0.1534; neighbours 1 S at 1.47 Å, 1 Ti at 2.28 Å
O ×2 at 0.7500 0.0621 0.0506; neighbours 1 Ti at 1.63 Å
Volume 253.7 Å³ per formula unit, formation energy -1.021 eV/atom

---

Crystal structures (±5 kJ/mol per atom)

### LiTiNCl
Space group Pmmn (No. 59), 8 atoms in the conventional cell, origin choice 2
Cell: a = 3.338 Å, b = 4.094 Å, c = 7.899 Å
Li ×2 at 0.2500 0.2500 0.1616; neighbours 1 N at 2.00 Å, 5 Cl at 2.50–2.64 Å
Ti ×2 at 0.2500 0.7500 0.4456; neighbours 4 N at 2.00–2.06 Å, 4 Ti at 2.78 Å, 2 Cl at 2.84 Å
N ×2 at 0.2500 0.2500 0.4148; neighbours 1 Li at 2.00 Å, 4 Ti at 2.00–2.06 Å
Cl ×2 at 0.7500 0.7500 0.1547; neighbours 5 Li at 2.50–2.64 Å, 2 Ti at 2.84 Å
Volume 54.0 Å³ per formula unit, formation energy -624 kJ/mol

### Hg3H4I2O12
Space group P2_1/c (No. 14), 84 atoms in the conventional cell
Cell: a = 8.491 Å, b = 12.135 Å, c = 9.336 Å, β = 91.62 °
Hg ×4 at 0.0952 0.6129 0.6107; neighbours 6 O at 2.10–2.66 Å
Hg ×4 at 0.2559 0.9784 0.5102; neighbours 5 O at 2.23–2.76 Å
Hg ×4 at 0.5966 0.8933 0.8694; neighbours 6 O at 2.09–2.77 Å
H ×4 at 0.0408 0.2199 0.5865; neighbours 1 O at 0.99 Å
H ×4 at 0.2166 0.7778 0.8369; neighbours 1 O at 1.00 Å
H ×4 at 0.4984 0.7782 0.5697; neighbours 1 O at 0.99 Å
H ×4 at 0.7606 0.6689 0.7204; neighbours 1 O at 0.99 Å
I ×4 at 0.0185 0.3686 0.7692; neighbours 6 O at 1.83–1.94 Å
I ×4 at 0.4843 0.6398 0.7570; neighbours 6 O at 1.83–1.92 Å
O ×4 at 0.0544 0.9976 0.6557; neighbours 1 I at 1.83 Å, 1 Hg at 2.23 Å
O ×4 at 0.0663 0.7843 0.5825; neighbours 1 I at 1.88 Å, 1 Hg at 2.11 Å
O ×4 at 0.0824 0.2299 0.6856; neighbours 1 H at 0.99 Å, 1 I at 1.94 Å
O ×4 at 0.0975 0.4395 0.6059; neighbours 1 I at 1.89 Å, 3 Hg at 2.10–2.66 Å
O ×4 at 0.1737 0.8541 0.8436; neighbours 1 H at 1.00 Å, 1 I at 1.93 Å, 1 Hg at 2.63 Å
O ×4 at 0.2140 0.3751 0.8560; neighbours 1 I at 1.83 Å, 2 Hg at 2.31–2.69 Å
O ×4 at 0.2863 0.6507 0.8366; neighbours 1 I at 1.86 Å, 2 Hg at 2.27–2.66 Å
O ×4 at 0.3983 0.5649 0.5975; neighbours 1 I at 1.88 Å, 2 Hg at 2.11–2.64 Å
O ×4 at 0.4361 0.7743 0.6578; neighbours 1 H at 0.99 Å, 1 I at 1.92 Å, 1 Hg at 2.77 Å
O ×4 at 0.5251 0.5100 0.8515; neighbours 1 I at 1.83 Å, 3 Hg at 2.27–2.76 Å
O ×4 at 0.5799 0.7236 0.9034; neighbours 1 I at 1.87 Å, 1 Hg at 2.09 Å
O ×4 at 0.6788 0.6331 0.6596; neighbours 1 H at 0.99 Å, 1 I at 1.91 Å
Volume 240.4 Å³ per formula unit, formation energy -1129 kJ/mol

---

Crystal structure (±0.03 eV per atom)

TiClO
Space group Pmmn (No. 59), 6 atoms in the conventional cell, origin choice 2
Cell: a = 3.409 Å, b = 3.771 Å, c = 7.919 Å
Ti ×2 at 0.2500 0.7500 0.6194; neighbours 4 O at 1.96–2.19 Å, 2 Cl at 2.40 Å
Cl ×2 at 0.2500 0.2500 0.1667; neighbours 2 Ti at 2.40 Å
O ×2 at 0.7500 0.7500 0.4461; neighbours 4 Ti at 1.96–2.19 Å
Volume 50.9 Å³ per formula unit, formation energy -7.83 eV per formula unit